## Crystal structures (computed, machine-learned potential, ±1.2 kcal/mol per atom)

Gd2Si2O7
Space group P2_1/c (No. 14), 44 atoms in the conventional cell
Cell: a = 6.524 Å, b = 6.611 Å, c = 12.471 Å, β = 107.73 °
Gd ×4; neighbours 10 O at 2.35–3.21 Å
Gd ×4; neighbours 8 O at 2.27–2.57 Å
Si ×4; neighbours 4 O at 1.60–1.65 Å
Si ×4; neighbours 4 O at 1.60–1.65 Å
O ×4; neighbours 1 Si at 1.60 Å, 2 Gd at 2.27–2.41 Å
O ×4; neighbours 1 Si at 1.61 Å, 3 Gd at 2.35–2.93 Å
O ×4; neighbours 1 Si at 1.60 Å, 3 Gd at 2.35–3.21 Å
O ×4; neighbours 1 Si at 1.62 Å, 3 Gd at 2.44–2.78 Å
O ×4; neighbours 2 Si at 1.65 Å, 1 Gd at 2.52 Å
O ×4; neighbours 1 Si at 1.64 Å, 3 Gd at 2.38–2.44 Å
O ×4; neighbours 1 Si at 1.64 Å, 3 Gd at 2.38–2.57 Å
Volume 128.1 Å³ per formula unit, formation energy -906 kcal/mol

Pr5NiSb2
Space group Pnma (No. 62), 32 atoms in the conventional cell
Cell: a = 12.355 Å, b = 9.093 Å, c = 8.022 Å
Pr ×4; neighbours 2 Ni at 2.84–4.04 Å, 4 Sb at 3.22 Å, 12 Pr at 3.61–4.55 Å
Pr ×4; neighbours 1 Ni at 2.82 Å, 4 Sb at 3.24 Å, 12 Pr at 3.80–4.55 Å
Pr ×4; neighbours 1 Ni at 3.12 Å, 4 Sb at 3.19 Å, 10 Pr at 3.50–4.58 Å
Pr ×8; neighbours 2 Ni at 2.79–3.06 Å, 3 Sb at 3.37–3.50 Å, 10 Pr at 3.45–4.24 Å
Ni ×4; neighbours 8 Pr at 2.79–4.04 Å
Sb ×8; neighbours 9 Pr at 3.19–3.50 Å
Volume 225.3 Å³ per formula unit, formation energy -161 kcal/mol

Ba2NdUO6
Space group Fm-3m (No. 225), 40 atoms in the conventional cell
Cell: a = 8.852 Å
Ba ×8; neighbours 12 O at 3.13 Å
Nd ×4; neighbours 6 O at 2.29 Å
U ×4; neighbours 6 O at 2.13 Å
O ×24; neighbours 1 U at 2.13 Å, 1 Nd at 2.29 Å, 4 Ba at 3.13 Å
Volume 173.4 Å³ per formula unit, formation energy -808 kcal/mol
Same arrangement of atoms: Rb2NaVF6, K2AgAuF6, Rb2TbAuCl6, Rb2LiAuF6

C2TeN4S2Cl2
Space group P-1 (No. 2), 22 atoms in the conventional cell
Cell: a = 6.076 Å, b = 7.542 Å, c = 10.724 Å, α = 73.53 °, β = 80.63 °, γ = 67.34 °
Te ×2; neighbours 2 N at 2.11–2.24 Å, 2 Cl at 2.31–2.48 Å
C ×2; neighbours 2 N at 1.17–1.31 Å
C ×2; neighbours 2 N at 1.17–1.32 Å
S ×2; neighbours 1 N at 1.72 Å, 1 S at 2.04 Å
S ×2; neighbours 1 N at 1.73 Å, 1 S at 2.04 Å
N ×2; neighbours 1 C at 1.17 Å
N ×2; neighbours 1 C at 1.17 Å
N ×2; neighbours 1 C at 1.31 Å, 1 S at 1.73 Å, 1 Te at 2.11 Å
N ×2; neighbours 1 C at 1.32 Å, 1 S at 1.72 Å, 1 Te at 2.24 Å
Cl ×2; neighbours 1 Te at 2.48 Å
Cl ×2; neighbours 1 Te at 2.31 Å
Volume 217.0 Å³ per formula unit, formation energy 85 kcal/mol

* * *

## Crystal structure (±0.7 kcal/mol per atom)

InBi2S4Br
Space group C2/m (No. 12), 16 atoms in the conventional cell
Cell: a = 12.476 Å, b = 3.885 Å, c = 8.631 Å, β = 114.92 °
In ×2 at 0.5000 0.5000 0.5000; neighbours 6 S at 2.60–2.64 Å
Bi ×4 at 0.7110 0.5000 0.2337; neighbours 6 S at 2.66–3.41 Å, 2 Br at 3.21 Å
S ×4 at 0.1599 0.0000 0.8138; neighbours 1 In at 2.60 Å, 3 Bi at 2.66–3.41 Å
S ×4 at 0.3769 0.0000 0.5544; neighbours 2 In at 2.64 Å, 3 Bi at 2.67–3.16 Å
Br ×2 at 0.5000 0.0000 0.0000; neighbours 4 Bi at 3.21 Å
Volume 189.7 Å³ per formula unit, formation energy -98 kcal/mol